# Crystal structures (computed, from a machine-learned potential, ±5 kJ/mol per atom)

### H10N4SO4
Space group P2_1/c (No. 14), 76 atoms in the conventional cell
Cell: a = 5.098 Å, b = 10.993 Å, c = 10.731 Å, β = 99.39 °
H ×4 at 0.7492 0.8926 0.1730; neighbours 1 N at 1.04 Å
H ×4 at 0.6983 0.0325 0.1139; neighbours 1 N at 1.03 Å
H ×4 at 0.6018 0.9995 0.2504; neighbours 1 N at 1.02 Å
H ×4 at 0.7586 0.4995 0.4027; neighbours 1 N at 1.02 Å
H ×4 at 0.7008 0.3582 0.3628; neighbours 1 N at 1.02 Å
H ×4 at 0.8387 0.4251 0.0848; neighbours 1 N at 1.04 Å
H ×4 at 0.6837 0.3601 0.9516; neighbours 1 N at 1.03 Å
H ×4 at 0.8768 0.2743 0.0606; neighbours 1 N at 1.03 Å
H ×4 at 0.5701 0.2632 0.1759; neighbours 1 N at 1.02 Å
H ×4 at 0.3847 0.2784 0.0390; neighbours 1 N at 1.02 Å
S ×4 at 0.8724 0.6561 0.2170; neighbours 4 O at 1.47–1.48 Å
N ×4 at 0.6182 0.9657 0.1631; neighbours 3 H at 1.02–1.04 Å, 1 N at 1.44 Å
N ×4 at 0.7464 0.3466 0.0465; neighbours 3 H at 1.03 Å, 1 N at 1.44 Å
N ×4 at 0.6311 0.4289 0.4094; neighbours 2 H at 1.02 Å, 1 N at 1.44 Å
N ×4 at 0.5153 0.3238 0.1045; neighbours 2 H at 1.02 Å, 1 N at 1.44 Å
O ×4 at 0.5788 0.6534 0.1901; neighbours 1 S at 1.48 Å
O ×4 at 0.9599 0.6422 0.3552; neighbours 1 S at 1.48 Å
O ×4 at 0.9682 0.7742 0.1760; neighbours 1 S at 1.48 Å
O ×4 at 0.9843 0.5573 0.1499; neighbours 1 S at 1.47 Å
Volume 148.3 Å³ per formula unit, formation energy -1122 kJ/mol

---

### SmH10N3S3O11
Space group P-1 (No. 2), 56 atoms in the conventional cell
Cell: a = 7.773 Å, b = 9.020 Å, c = 9.131 Å, α = 117.91 °, β = 94.96 °, γ = 91.90 °
Sm ×2 at 0.2208 0.3794 0.2166; neighbours 8 O at 2.37–2.44 Å
H ×2 at 0.1192 0.9676 0.3233; neighbours 1 N at 1.02 Å
H ×2 at 0.1352 0.2475 0.6207; neighbours 1 N at 1.02 Å
H ×2 at 0.2001 0.4508 0.7507; neighbours 1 N at 1.02 Å
H ×2 at 0.3268 0.3216 0.8803; neighbours 1 O at 0.98 Å
H ×2 at 0.3176 0.8990 0.3261; neighbours 1 N at 1.02 Å
H ×2 at 0.3818 0.7823 0.7686; neighbours 1 N at 1.02 Å
H ×2 at 0.2745 0.0248 0.1388; neighbours 1 O at 0.98 Å
H ×2 at 0.2953 0.0248 0.9673; neighbours 1 O at 0.98 Å
H ×2 at 0.3909 0.8963 0.6704; neighbours 1 N at 1.02 Å
H ×2 at 0.5041 0.3431 0.9906; neighbours 1 O at 0.97 Å
S ×2 at 0.1340 0.7619 0.6203; neighbours 3 O at 1.44 Å, 1 N at 1.65 Å
S ×2 at 0.1407 0.7209 0.1049; neighbours 3 O at 1.44–1.46 Å, 1 N at 1.64 Å
S ×2 at 0.3969 0.3225 0.5828; neighbours 3 O at 1.44–1.46 Å, 1 N at 1.64 Å
N ×2 at 0.2375 0.3315 0.6926; neighbours 2 H at 1.02 Å, 1 S at 1.64 Å
N ×2 at 0.2154 0.9082 0.2532; neighbours 2 H at 1.02 Å, 1 S at 1.64 Å
N ×2 at 0.3163 0.8615 0.7376; neighbours 2 H at 1.02 Å, 1 S at 1.65 Å
O ×2 at 0.0272 0.2513 0.9568; neighbours 1 S at 1.45 Å, 1 Sm at 2.44 Å
O ×2 at 0.0341 0.7330 0.7337; neighbours 1 S at 1.46 Å, 1 Sm at 2.37 Å
O ×2 at 0.0622 0.8750 0.5651; neighbours 1 S at 1.44 Å
O ×2 at 0.1227 0.6069 0.1767; neighbours 1 S at 1.46 Å, 1 Sm at 2.38 Å
O ×2 at 0.1715 0.6021 0.4841; neighbours 1 S at 1.46 Å, 1 Sm at 2.40 Å
O ×2 at 0.2652 0.6698 0.9850; neighbours 1 S at 1.44 Å
O ×2 at 0.3788 0.3369 0.9884; neighbours 2 H at 0.97 Å, 1 Sm at 2.39 Å
O ×2 at 0.3250 0.2931 0.4180; neighbours 1 S at 1.46 Å, 1 Sm at 2.40 Å
O ×2 at 0.3020 0.0958 0.0878; neighbours 2 H at 0.98 Å, 1 Sm at 2.40 Å
O ×2 at 0.4914 0.4881 0.6800; neighbours 1 S at 1.46 Å, 1 Sm at 2.39 Å
O ×2 at 0.4938 0.1850 0.5720; neighbours 1 S at 1.44 Å
Volume 280.8 Å³ per formula unit, formation energy -3430 kJ/mol

---

### TbH12NS2O12
Space group P2_1/c (No. 14), 112 atoms in the conventional cell
Cell: a = 6.496 Å, b = 18.639 Å, c = 8.566 Å, β = 97.82 °
Tb ×4 at 0.8390 0.6238 0.7287; neighbours 9 O at 2.33–2.58 Å
H ×4 at 0.8060 0.5076 0.0031; neighbours 1 O at 0.96 Å
H ×4 at 0.8421 0.5845 0.0692; neighbours 1 O at 0.98 Å
H ×4 at 0.7961 0.6402 0.3760; neighbours 1 O at 0.98 Å
H ×4 at 0.6920 0.5692 0.4063; neighbours 1 O at 0.98 Å
H ×4 at 0.4901 0.5751 0.1592; neighbours 1 O at 0.97 Å
H ×4 at 0.3051 0.6098 0.0528; neighbours 1 O at 0.97 Å
H ×4 at 0.7565 0.4629 0.7391; neighbours 1 O at 0.98 Å
H ×4 at 0.8514 0.4733 0.5841; neighbours 1 O at 0.97 Å
H ×4 at 0.3681 0.6729 0.3216; neighbours 1 N at 1.03 Å
H ×4 at 0.2496 0.7502 0.3412; neighbours 1 N at 1.02 Å
H ×4 at 0.2336 0.6855 0.4725; neighbours 1 N at 1.02 Å
H ×4 at 0.4601 0.7271 0.4727; neighbours 1 N at 1.03 Å
S ×4 at 0.8741 0.7787 0.6090; neighbours 4 O at 1.46–1.49 Å
S ×4 at 0.2955 0.5735 0.7227; neighbours 4 O at 1.45–1.49 Å
N ×4 at 0.3290 0.7095 0.4024; neighbours 4 H at 1.02 Å
O ×4 at 0.9116 0.8432 0.7061; neighbours 1 S at 1.46 Å
O ×4 at 0.8684 0.7977 0.4422; neighbours 1 S at 1.47 Å, 1 Tb at 2.33 Å
O ×4 at 0.0412 0.7248 0.6520; neighbours 1 S at 1.49 Å, 1 Tb at 2.44 Å
O ×4 at 0.6798 0.7421 0.6343; neighbours 1 S at 1.48 Å, 1 Tb at 2.52 Å
O ×4 at 0.4776 0.6197 0.7207; neighbours 1 S at 1.46 Å, 1 Tb at 2.34 Å
O ×4 at 0.3535 0.4983 0.7357; neighbours 1 S at 1.45 Å
O ×4 at 0.1843 0.5950 0.8571; neighbours 1 S at 1.49 Å, 1 Tb at 2.42 Å
O ×4 at 0.1424 0.5861 0.5805; neighbours 1 S at 1.48 Å, 1 Tb at 2.58 Å
O ×4 at 0.7986 0.5575 0.9726; neighbours 2 H at 0.96 Å, 1 Tb at 2.47 Å
O ×4 at 0.7215 0.6164 0.4533; neighbours 2 H at 0.98 Å, 1 Tb at 2.38 Å
O ×4 at 0.3652 0.6031 0.1622; neighbours 2 H at 0.97 Å
O ×4 at 0.8200 0.4989 0.6772; neighbours 2 H at 0.97 Å, 1 Tb at 2.37 Å
Volume 256.9 Å³ per formula unit, formation energy -3973 kJ/mol

---

### H6N2TeSO10
Space group P1 (No. 1), 80 atoms in the conventional cell
Cell: a = 6.562 Å, b = 10.473 Å, c = 14.072 Å, α = 102.58 °, β = 90.78 °, γ = 91.99 °
Te: neighbours 5 to 6 O at 1.79–2.38 Å
H: neighbours 1 O at 0.97–1.02 Å
S: neighbours 4 O at 1.44–1.56 Å
N: neighbours 0 to 1 O at 1.07–1.34 Å
O: neighbours 0 to 1 H at 0.97–1.02 Å, 0 to 1 Te at 1.79–2.38 Å, 0 to 1 S at 1.44–1.56 Å, 0 to 1 N at 1.07–1.34 Å
Volume 235.8 Å³ per formula unit, formation energy -1180 kJ/mol


# Crystal structures (±0.05 eV per atom)

V2H38N6S4O27
Space group P1 (No. 1), 77 atoms in the conventional cell
Cell: a = 6.659 Å, b = 7.607 Å, c = 13.653 Å, α = 88.03 °, β = 88.15 °, γ = 84.65 °
V: neighbours 6 O at 1.62–2.29 Å
H: neighbours 0 to 1 N at 1.02 Å, 0 to 1 O at 0.96–0.98 Å
S: neighbours 4 O at 1.46–1.51 Å
N: neighbours 4 H at 1.02 Å
O: neighbours 0 to 2 H at 0.96–0.98 Å, 0 to 1 S at 1.46–1.51 Å, 0 to 1 V at 1.62–2.29 Å
Volume 687.9 Å³ per formula unit, formation energy -86.55 eV per formula unit

VH20N2S2O14
Space group Pc (No. 7), 78 atoms in the conventional cell
Cell: a = 5.842 Å, b = 11.975 Å, c = 10.900 Å, β = 106.78 °
V ×2 at 0.9692 0.2602 0.5128; neighbours 6 O at 1.58–2.09 Å
H ×2 at 0.7575 0.5897 0.4862; neighbours 1 N at 1.02 Å
H ×2 at 0.2222 0.0353 0.0341; neighbours 1 N at 1.02 Å
H ×2 at 0.5509 0.5793 0.3395; neighbours 1 N at 1.03 Å
H ×2 at 0.4809 0.0678 0.1438; neighbours 1 N at 1.03 Å
H ×2 at 0.4752 0.6268 0.4691; neighbours 1 N at 1.03 Å
H ×2 at 0.4459 0.0935 0.9879; neighbours 1 N at 1.03 Å
H ×2 at 0.6433 0.7052 0.4052; neighbours 1 N at 1.03 Å
H ×2 at 0.2963 0.1699 0.0648; neighbours 1 N at 1.03 Å
H ×2 at 0.6643 0.3150 0.3061; neighbours 1 O at 1.00 Å
H ×2 at 0.3646 0.7934 0.1876; neighbours 1 O at 1.00 Å
H ×2 at 0.9123 0.3456 0.2735; neighbours 1 O at 0.99 Å
H ×2 at 0.1421 0.7957 0.2466; neighbours 1 O at 0.99 Å
H ×2 at 0.0397 0.4018 0.8656
H ×2 at 0.2184 0.8675 0.7893
H ×2 at 0.9925 0.4342 0.8051
H ×2 at 0.1227 0.9108 0.7777
H ×2 at 0.6237 0.1463 0.5284; neighbours 1 O at 0.99 Å
H ×2 at 0.2981 0.6507 0.9146; neighbours 1 O at 1.00 Å
H ×2 at 0.6730 0.1055 0.3937; neighbours 1 O at 1.00 Å
H ×2 at 0.3076 0.5959 0.0581; neighbours 1 O at 1.01 Å
S ×2 at 0.2658 0.3993 0.1689; neighbours 4 O at 1.47–1.49 Å
S ×2 at 0.7384 0.9034 0.2967; neighbours 4 O at 1.46–1.49 Å
N ×2 at 0.6076 0.6233 0.4236; neighbours 4 H at 1.02 Å
N ×2 at 0.3602 0.0909 0.0582; neighbours 4 H at 1.02 Å
O ×2 at 0.3831 0.5081 0.1665; neighbours 1 S at 1.48 Å
O ×2 at 0.7078 0.0260 0.2891; neighbours 1 S at 1.48 Å
O ×2 at 0.2949 0.3281 0.0648; neighbours 1 S at 1.47 Å
O ×2 at 0.6426 0.8578 0.3975; neighbours 1 S at 1.47 Å
O ×2 at 0.3896 0.3454 0.2937; neighbours 1 S at 1.49 Å
O ×2 at 0.5925 0.8571 0.1717; neighbours 1 S at 1.49 Å
O ×2 at 0.0114 0.4122 0.1599; neighbours 1 S at 1.47 Å
O ×2 at 0.9899 0.8738 0.3224; neighbours 1 S at 1.46 Å
O ×2 at 0.8397 0.3000 0.3281; neighbours 2 H at 0.99 Å, 1 V at 1.99 Å
O ×2 at 0.2202 0.7512 0.1931; neighbours 2 H at 0.99 Å, 1 V at 2.09 Å
O ×2 at 0.8256 0.3351 0.5847; neighbours 1 V at 1.58 Å
O ×2 at 0.0339 0.8855 0.0509; neighbours 1 V at 1.81 Å
O ×2 at 0.6551 0.1710 0.4477; neighbours 2 H at 0.99 Å, 1 V at 2.06 Å
O ×2 at 0.2413 0.6557 0.9927; neighbours 2 H at 1.00 Å, 1 V at 1.95 Å
Volume 365.1 Å³ per formula unit, formation energy -39.12 eV per formula unit

VH10N2S2O8
Space group P2_1 (No. 4), 46 atoms in the conventional cell
Cell: a = 5.092 Å, b = 12.862 Å, c = 6.599 Å, β = 99.88 °
V ×2 at 0.2477 0.0002 0.2500; neighbours 6 O at 1.79–2.03 Å
H ×2 at 0.7327 0.8158 0.9012; neighbours 1 N at 1.02 Å
H ×2 at 0.6245 0.5968 0.4037; neighbours 1 O at 0.98 Å
H ×2 at 0.6657 0.1786 0.3445; neighbours 1 N at 1.03 Å
H ×2 at 0.7836 0.1847 0.5945; neighbours 1 N at 1.02 Å
H ×2 at 0.8676 0.7104 0.0205; neighbours 1 N at 1.03 Å
H ×2 at 0.9219 0.2591 0.4267; neighbours 1 N at 1.03 Å
H ×2 at 0.1637 0.3223 0.8467; neighbours 1 N at 1.03 Å
H ×2 at 0.1397 0.9063 0.9137; neighbours 1 O at 0.98 Å
H ×2 at 0.4298 0.2490 0.9355; neighbours 1 N at 1.02 Å
H ×2 at 0.3748 0.7877 0.5160; neighbours 1 N at 1.03 Å
S ×2 at 0.8014 0.9452 0.5171; neighbours 3 O at 1.50–1.56 Å
S ×2 at 0.3064 0.5536 0.0204; neighbours 3 O at 1.50–1.56 Å
N ×2 at 0.7502 0.2274 0.4617; neighbours 4 H at 1.02 Å
N ×2 at 0.2494 0.2741 0.9647; neighbours 4 H at 1.02 Å
O ×2 at 0.7451 0.4045 0.9519; neighbours 1 H at 0.98 Å, 1 V at 1.82 Å
O ×2 at 0.8930 0.8666 0.6827; neighbours 1 S at 1.50 Å
O ×2 at 0.9586 0.9161 0.3426; neighbours 1 S at 1.56 Å, 1 V at 2.00 Å
O ×2 at 0.9846 0.0873 0.0704; neighbours 1 S at 1.56 Å, 1 V at 1.98 Å
O ×2 at 0.2632 0.0887 0.4610; neighbours 1 H at 0.98 Å, 1 V at 1.79 Å
O ×2 at 0.3901 0.6339 0.1837; neighbours 1 S at 1.50 Å
O ×2 at 0.4585 0.5840 0.8447; neighbours 1 S at 1.55 Å, 1 V at 2.03 Å
O ×2 at 0.4829 0.4079 0.5753; neighbours 1 S at 1.55 Å, 1 V at 2.02 Å
Volume 212.9 Å³ per formula unit, formation energy -24.90 eV per formula unit